## Crystal structures (calculated, ±0.04 eV per atom)

UI4O15
Space group Pbcn (No. 60), 80 atoms in the conventional cell
Cell: a = 7.450 Å, b = 7.872 Å, c = 20.889 Å
U ×4; neighbours 7 O at 1.78–2.64 Å
I ×8; neighbours 3 O at 1.80–1.86 Å
I ×8; neighbours 3 O at 1.80–1.85 Å
O ×4; neighbours 1 U at 2.64 Å
O ×8; neighbours 1 I at 1.85 Å
O ×8; neighbours 1 I at 1.80 Å
O ×8; neighbours 1 I at 1.80 Å, 1 U at 2.29 Å
O ×8; neighbours 1 U at 1.78 Å
O ×8; neighbours 1 I at 1.82 Å, 1 U at 2.37 Å
O ×8; neighbours 1 I at 1.81 Å
O ×8; neighbours 1 I at 1.86 Å
Volume 306.3 Å³ per formula unit, formation energy -11.25 eV per formula unit

---

UI2O9
Space group Pbcn (No. 60), 48 atoms in the conventional cell
Cell: a = 7.794 Å, b = 7.863 Å, c = 12.748 Å
U ×4; neighbours 7 O at 1.79–2.68 Å
I ×8; neighbours 3 O at 1.80–1.82 Å
O ×8; neighbours 1 U at 1.79 Å
O ×4; neighbours 1 U at 2.68 Å
O ×8; neighbours 1 I at 1.82 Å, 1 U at 2.32 Å
O ×8; neighbours 1 I at 1.81 Å
O ×8; neighbours 1 I at 1.80 Å, 1 U at 2.31 Å
Volume 195.3 Å³ per formula unit, formation energy -12.59 eV per formula unit

* * *

## Crystal structure

U2I2O
Space group P4/mmm (No. 123), 5 atoms in the conventional cell
Cell: a = 3.798 Å, c = 13.840 Å
U ×2 at 0.0000 0.0000 0.1493
I ×2 at 0.0000 0.0000 0.6436
O ×1 at 0.0000 0.0000 0.0000
Volume 199.6 Å³ per formula unit, formation energy -3.31 eV per formula unit